## Crystal structure (calculated, ±0.03 eV per atom)

### ZnW2P2O10
Space group Fdd2 (No. 43), 120 atoms in the conventional cell
Cell: a = 12.244 Å, b = 16.182 Å, c = 7.280 Å
Zn ×8 at 0.7500 0.2500 0.2399; neighbours 4 O at 1.92–2.07 Å
P ×16 at 0.4997 0.2937 0.2295; neighbours 4 O at 1.52–1.57 Å
W ×16 at 0.3606 0.1365 0.1092; neighbours 6 O at 1.91–2.18 Å
O ×16 at 0.4774 0.1543 0.8993; neighbours 1 P at 1.52 Å, 1 W at 2.11 Å
O ×16 at 0.5103 0.4183 0.7088; neighbours 2 W at 1.91–1.95 Å, 1 Zn at 2.07 Å
O ×16 at 0.6534 0.4803 0.4613; neighbours 1 P at 1.57 Å, 1 Zn at 1.92 Å, 1 W at 2.18 Å
O ×16 at 0.5057 0.1511 0.5615; neighbours 1 P at 1.52 Å, 1 W at 2.05 Å
O ×16 at 0.1041 0.2592 0.2485; neighbours 1 P at 1.54 Å, 1 W at 2.02 Å
Volume 180.3 Å³ per formula unit, formation energy -30.78 eV per formula unit